Relaxed crystal structures (calculated, ±0.05 eV per atom)

La4Si2S3O7
Space group I4_1/amd (No. 141), 128 atoms in the conventional cell, origin choice 2
Cell: a = 12.087 Å, c = 14.358 Å
La ×16 at 0.6709 0.4209 0.6250; neighbours 6 O at 2.52–2.65 Å, 3 S at 2.92–2.97 Å
La ×16 at 0.2625 0.2500 0.0925; neighbours 4 O at 2.42–3.26 Å, 5 S at 2.90–3.47 Å
Si ×16 at 0.3765 0.2500 0.8477; neighbours 4 O at 1.62–1.64 Å
S ×16 at 0.3501 0.0000 0.0000; neighbours 6 La at 2.90–3.47 Å
S ×4 at 0.5000 0.7500 0.8750; neighbours 4 La at 2.91 Å
S ×4 at 0.5000 0.2500 0.6250; neighbours 4 La at 2.92 Å
O ×16 at 0.2756 0.2500 0.9240; neighbours 1 Si at 1.64 Å, 3 La at 2.42–2.52 Å
O ×8 at 0.0000 0.7500 0.3942; neighbours 2 Si at 1.64 Å, 2 La at 3.26 Å
O ×32 at 0.1400 0.1331 0.7062; neighbours 1 Si at 1.62 Å, 3 La at 2.54–2.65 Å
Volume 262.2 Å³ per formula unit, formation energy -52.66 eV per formula unit

Li3Mn2C2P2O14
Space group P1 (No. 1), 46 atoms in the conventional cell
Cell: a = 6.078 Å, b = 8.484 Å, c = 9.802 Å, α = 95.10 °, β = 93.82 °, γ = 95.90 °
Li ×1 at 0.9884 0.2293 0.8125; neighbours 4 O at 1.94–2.07 Å
Li ×1 at 0.4764 0.1731 0.8970; neighbours 4 O at 1.96–2.05 Å
Li ×1 at 0.5597 0.2542 0.3625; neighbours 4 O at 1.87–2.18 Å
Li ×1 at 0.1020 0.7302 0.6581; neighbours 4 O at 1.83–2.22 Å
Li ×1 at 0.4260 0.7550 0.1295; neighbours 4 O at 1.88–2.05 Å
Li ×1 at 0.1853 0.9266 0.3662; neighbours 3 O at 1.86–1.96 Å
Mn ×1 at 0.2344 0.3373 0.5838; neighbours 6 O at 1.88–2.18 Å
Mn ×1 at 0.2347 0.3425 0.0974; neighbours 6 O at 1.89–2.27 Å
Mn ×1 at 0.7631 0.6691 0.9065; neighbours 6 O at 1.87–1.92 Å, 1 C at 2.33 Å
Mn ×1 at 0.7597 0.6696 0.4045; neighbours 6 O at 1.86–1.94 Å, 1 C at 2.35 Å
P ×1 at 0.7540 0.4336 0.6354; neighbours 4 O at 1.53–1.54 Å
P ×1 at 0.7558 0.4301 0.1338; neighbours 4 O at 1.52–1.56 Å
P ×1 at 0.2434 0.5763 0.8625; neighbours 4 O at 1.51–1.55 Å
P ×1 at 0.2496 0.5846 0.3639; neighbours 4 O at 1.52–1.56 Å
C ×1 at 0.2582 0.0578 0.6365; neighbours 3 O at 1.23–1.35 Å
C ×1 at 0.2718 0.0620 0.1380; neighbours 3 O at 1.25–1.33 Å
C ×1 at 0.7507 0.9351 0.8682; neighbours 3 O at 1.24–1.30 Å, 1 Mn at 2.33 Å
C ×1 at 0.7277 0.9348 0.3613; neighbours 3 O at 1.21–1.33 Å, 1 Mn at 2.35 Å
O ×1 at 0.2350 0.0865 0.5103; neighbours 1 C at 1.28 Å, 1 Li at 1.86 Å, 1 Mn at 2.18 Å
O ×1 at 0.7435 0.0769 0.8482; neighbours 1 C at 1.24 Å, 2 Li at 1.94–1.96 Å
O ×1 at 0.2492 0.0863 0.0118; neighbours 1 C at 1.27 Å, 1 Li at 1.96 Å, 1 Mn at 2.27 Å
O ×1 at 0.2803 0.1923 0.7233; neighbours 1 C at 1.35 Å, 1 Mn at 1.94 Å, 2 Li at 2.04–2.07 Å
O ×1 at 0.7043 0.0703 0.3391; neighbours 1 C at 1.21 Å, 1 Li at 1.87 Å
O ×1 at 0.2916 0.1916 0.2267; neighbours 1 C at 1.33 Å, 1 Mn at 1.92 Å, 1 Li at 2.03 Å
O ×1 at 0.9275 0.3144 0.6320; neighbours 1 P at 1.53 Å, 1 Mn at 1.95 Å, 1 Li at 2.00 Å
O ×1 at 0.5466 0.3537 0.5504; neighbours 1 P at 1.53 Å, 1 Mn at 1.94 Å, 1 Li at 1.97 Å
O ×1 at 0.9287 0.3132 0.1227; neighbours 1 P at 1.52 Å, 1 Mn at 1.89 Å
O ×1 at 0.5412 0.3474 0.0569; neighbours 1 P at 1.53 Å, 1 Mn at 1.93 Å, 1 Li at 2.05 Å
O ×1 at 0.1674 0.4190 0.9204; neighbours 1 P at 1.54 Å, 1 Mn at 1.94 Å, 1 Li at 2.02 Å
O ×1 at 0.7117 0.4751 0.7866; neighbours 1 P at 1.54 Å, 1 Mn at 1.92 Å
O ×1 at 0.1713 0.4282 0.4192; neighbours 1 P at 1.52 Å, 1 Mn at 1.88 Å
O ×1 at 0.7157 0.4701 0.2879; neighbours 1 P at 1.56 Å, 1 Mn at 1.94 Å, 1 Li at 2.18 Å
O ×1 at 0.2751 0.5515 0.7108; neighbours 1 P at 1.51 Å, 1 Li at 2.02 Å, 1 Mn at 2.09 Å
O ×1 at 0.8409 0.5860 0.5726; neighbours 1 P at 1.54 Å, 1 Mn at 1.91 Å, 1 Li at 1.99 Å
O ×1 at 0.2850 0.5631 0.2121; neighbours 1 P at 1.52 Å, 1 Li at 2.02 Å, 1 Mn at 2.08 Å
O ×1 at 0.8276 0.5851 0.0733; neighbours 1 P at 1.53 Å, 1 Mn at 1.87 Å
O ×1 at 0.0662 0.6942 0.8776; neighbours 1 P at 1.55 Å, 1 Mn at 1.88 Å, 1 Li at 2.22 Å
O ×1 at 0.4559 0.6577 0.9453; neighbours 1 P at 1.54 Å, 1 Mn at 1.92 Å, 1 Li at 1.94 Å
O ×1 at 0.4645 0.6630 0.4459; neighbours 1 P at 1.54 Å, 1 Mn at 1.86 Å
O ×1 at 0.0768 0.7055 0.3886; neighbours 1 P at 1.56 Å, 1 Mn at 1.94 Å, 1 Li at 1.96 Å
O ×1 at 0.7247 0.8163 0.7725; neighbours 1 C at 1.30 Å, 1 Mn at 1.91 Å
O ×1 at 0.2588 0.9280 0.6822; neighbours 1 C at 1.23 Å, 1 Li at 1.83 Å
O ×1 at 0.6960 0.8088 0.2685; neighbours 1 C at 1.33 Å, 1 Mn at 1.90 Å, 1 Li at 2.05 Å
O ×1 at 0.7830 0.8833 0.9885; neighbours 1 C at 1.30 Å, 1 Mn at 1.91 Å
O ×1 at 0.2726 0.9289 0.1844; neighbours 1 C at 1.25 Å, 2 Li at 1.88 Å
O ×1 at 0.7942 0.8862 0.4794; neighbours 1 C at 1.32 Å, 1 Mn at 1.90 Å
Volume 249.6 Å³ per formula unit, formation energy -48.93 eV per formula unit

Lu2PdPt
Space group Fm-3m (No. 225), 16 atoms in the conventional cell
Cell: a = 6.780 Å
Lu ×8 at 0.2500 0.7500 0.7500; neighbours 4 Pt at 2.94 Å, 4 Pd at 2.94 Å, 6 Lu at 3.39 Å
Pd ×4 at 0.5000 0.5000 0.5000; neighbours 8 Lu at 2.94 Å, 6 Pt at 3.39 Å
Pt ×4 at 0.5000 0.0000 0.5000; neighbours 8 Lu at 2.94 Å, 6 Pd at 3.39 Å
Volume 77.9 Å³ per formula unit, formation energy -4.49 eV per formula unit